## Relaxed crystal structure (computed, from a machine-learned potential, ±0.7 kcal/mol per atom)

MgWAs2O7
Space group P2_1/c (No. 14), 44 atoms in the conventional cell
Cell: a = 6.554 Å, b = 9.950 Å, c = 10.143 Å, β = 111.76 °
Mg ×4 at 0.3786 0.0568 0.3453; neighbours 5 O at 1.97–2.16 Å
As ×4 at 0.4383 0.7322 0.3630; neighbours 3 O at 1.71–1.85 Å
As ×4 at 0.0357 0.6707 0.5465; neighbours 3 O at 1.73–1.82 Å
W ×4 at 0.8518 0.8950 0.2964; neighbours 5 O at 1.73–2.14 Å
O ×4 at 0.8339 0.6950 0.6286; neighbours 1 As at 1.82 Å, 1 W at 1.89 Å
O ×4 at 0.3696 0.4990 0.2224; neighbours 1 W at 1.73 Å, 1 Mg at 2.09 Å
O ×4 at 0.4861 0.8785 0.4575; neighbours 1 As at 1.71 Å, 2 Mg at 1.97–2.08 Å
O ×4 at 0.2752 0.8176 0.1949; neighbours 2 As at 1.73–1.85 Å
O ×4 at 0.9492 0.9898 0.7128; neighbours 1 W at 1.76 Å, 1 Mg at 2.06 Å
O ×4 at 0.6687 0.7813 0.8046; neighbours 1 As at 1.82 Å, 1 W at 2.14 Å, 1 Mg at 2.16 Å
O ×4 at 0.0203 0.6597 0.9824; neighbours 1 As at 1.80 Å, 1 W at 1.88 Å
Volume 153.6 Å³ per formula unit, formation energy -494 kcal/mol